Solid-state reactions, energies at 0 K (computed, from a machine-learned potential)

3 CaO + 2 LuBr3 -> 3 CaBr2 + Lu2O3
Formation energies (kJ/mol): CaO -635.27; LuBr3 -768.22; CaBr2 -671.83; Lu2O3 -1917.37.
ΔE = 3×(-671.83) + 1×(-1917.37) − 3×(-635.27) − 2×(-768.22) ≈ -491 ± 20 kJ/mol

6 CsCl + Sc2Te3 -> 3 Cs2Te + 2 ScCl3
Formation energies (kJ/mol): CsCl -443.9; Sc2Te3 -690.5; Cs2Te -354.6; ScCl3 -951.0.
ΔE = 3×(-354.6) + 2×(-951.0) − 6×(-443.9) − 1×(-690.5) ≈ 388 ± 50 kJ/mol

3 LiBr + Na3N -> Li3N + 3 NaBr
Formation energies (kJ/mol): LiBr -344.7; Na3N 78.9; Li3N -167.8; NaBr -355.1.
ΔE = 1×(-167.8) + 3×(-355.1) − 3×(-344.7) − 1×(78.9) ≈ -278 ± 30 kJ/mol

3 Li2O + La2S3 -> 3 Li2S + La2O3
Formation energies (kJ/mol): Li2O -601; La2S3 -1201; Li2S -447; La2O3 -1792.
ΔE = 3×(-447) + 1×(-1792) − 3×(-601) − 1×(-1201) = -129 ± 30 kJ/mol

3 SrBr2 + 2 GdCl3 -> 3 SrCl2 + 2 GdBr3
Formation energies (kJ/mol): SrBr2 -710.1; GdCl3 -1015.7; SrCl2 -837.4; GdBr3 -810.7.
ΔE = 3×(-837.4) + 2×(-810.7) − 3×(-710.1) − 2×(-1015.7) ≈ 28 ± 12 kJ/mol

4 AlI3 + 3 HfO2 -> 2 Al2O3 + 3 HfI4
Formation energies (kJ/mol): AlI3 -303; HfO2 -1122; Al2O3 -1685; HfI4 -496.
ΔE = 2×(-1685) + 3×(-496) − 4×(-303) − 3×(-1122) = -280 ± 40 kJ/mol

CaF2 + SrI2 -> CaI2 + SrF2
Formation energies (kJ/mol): CaF2 -1232.7; SrI2 -567.8; CaI2 -537.3; SrF2 -1231.9.
ΔE = 1×(-537.3) + 1×(-1231.9) − 1×(-1232.7) − 1×(-567.8) ≈ 31 ± 4 kJ/mol

2 Nd2Se3 + 3 ZrCl4 -> 4 NdCl3 + 3 ZrSe2
Formation energies (kJ/mol): Nd2Se3 -1063.9; ZrCl4 -988.4; NdCl3 -1037.6; ZrSe2 -440.3.
ΔE = 4×(-1037.6) + 3×(-440.3) − 2×(-1063.9) − 3×(-988.4) ≈ -378 ± 70 kJ/mol

2 Be3N2 + 3 HfF4 -> 6 BeF2 + Hf3N4
Formation energies (kJ/mol): Be3N2 -601; HfF4 -1941; BeF2 -1035; Hf3N4 -1191.
ΔE = 6×(-1035) + 1×(-1191) − 2×(-601) − 3×(-1941) = -376 ± 80 kJ/mol

3 BaSe + 2 AlBr3 -> 3 BaBr2 + Al2Se3
Formation energies (kJ/mol): BaSe -462.1; AlBr3 -497.3; BaBr2 -747.5; Al2Se3 -508.5.
ΔE = 3×(-747.5) + 1×(-508.5) − 3×(-462.1) − 2×(-497.3) ≈ -370 ± 40 kJ/mol

* * *

Mixtures of solids and their lowest-energy products at 0 K

CaO + Pr: no products of lower energy found
USe3 + CeSe2: no products of lower energy found
IrBr3 + TlBr: no products of lower energy found

* * *

Solid-state reactions, energies at 0 K

3 CaO + Sc2Se3 ⟶ 3 CaSe + Sc2O3
Formation energies (kJ/mol): CaO -635.3; Sc2Se3 -950.3; CaSe -446.6; Sc2O3 -1922.5.
ΔE = 3×(-446.6) + 1×(-1922.5) − 3×(-635.3) − 1×(-950.3) ≈ -406 ± 30 kJ/mol

3 CaO + Sc2S3 ⟶ 3 CaS + Sc2O3
Formation energies (kJ/mol): CaO -635.3; Sc2S3 -1068.4; CaS -475.2; Sc2O3 -1922.5.
ΔE = 3×(-475.2) + 1×(-1922.5) − 3×(-635.3) − 1×(-1068.4) ≈ -374 ± 20 kJ/mol

3 MgCl2 + La2O3 ⟶ 3 MgO + 2 LaCl3
Formation energies (kJ/mol): MgCl2 -644; La2O3 -1792; MgO -604; LaCl3 -1076.
ΔE = 3×(-604) + 2×(-1076) − 3×(-644) − 1×(-1792) = -240 ± 20 kJ/mol

GaI3 + NdBr3 ⟶ GaBr3 + NdI3
Formation energies (kJ/mol): GaI3 -224.8; NdBr3 -841.7; GaBr3 -373.4; NdI3 -593.9.
ΔE = 1×(-373.4) + 1×(-593.9) − 1×(-224.8) − 1×(-841.7) ≈ 99 ± 6 kJ/mol

BeO + ZnS ⟶ BeS + ZnO
Formation energies (kJ/mol): BeO -611; ZnS -202; BeS -258; ZnO -352.
ΔE = 1×(-258) + 1×(-352) − 1×(-611) − 1×(-202) = 203 ± 9 kJ/mol

2 CsBr + Ag2O ⟶ Cs2O + 2 AgBr
Formation energies (kJ/mol): CsBr -400; Ag2O -35; Cs2O -339; AgBr -94.
ΔE = 1×(-339) + 2×(-94) − 2×(-400) − 1×(-35) = 308 ± 11 kJ/mol

2 BaCl2 + HfI4 ⟶ 2 BaI2 + HfCl4
Formation energies (kJ/mol): BaCl2 -865; HfI4 -496; BaI2 -610; HfCl4 -1003.
ΔE = 2×(-610) + 1×(-1003) − 2×(-865) − 1×(-496) = 3 ± 8 kJ/mol

3 Rb2Te + 2 LuI3 ⟶ 6 RbI + Lu2Te3
Formation energies (kJ/mol): Rb2Te -339.5; LuI3 -557.7; RbI -333.5; Lu2Te3 -761.1.
ΔE = 6×(-333.5) + 1×(-761.1) − 3×(-339.5) − 2×(-557.7) ≈ -628 ± 50 kJ/mol

3 CdTe + 2 YCl3 ⟶ 3 CdCl2 + Y2Te3
Formation energies (kJ/mol): CdTe -102.5; YCl3 -1017.9; CdCl2 -394.3; Y2Te3 -811.8.
ΔE = 3×(-394.3) + 1×(-811.8) − 3×(-102.5) − 2×(-1017.9) ≈ 349 ± 40 kJ/mol

BeBr2 + MgSe ⟶ BeSe + MgBr2
Formation energies (kJ/mol): BeBr2 -354; MgSe -294; BeSe -203; MgBr2 -512.
ΔE = 1×(-203) + 1×(-512) − 1×(-354) − 1×(-294) = -67 ± 14 kJ/mol

* * *

3 CaO + 2 WO2 ⟶ Ca3W2O7
Formation energies (kcal/mol): CaO −151.8; WO2 −141.8; Ca3W2O7 −728.4.
ΔE = 1×(−728.4) − 3×(−151.8) − 2×(−141.8) ≈ 11 ± 5 kcal/mol

5 AuF3 + 2 TbF3 ⟶ Tb2Au5F21
Formation energies (kcal/mol): AuF3 −88.5; TbF3 −405.9; Tb2Au5F21 −1277.2.
ΔE = 1×(−1277.2) − 5×(−88.5) − 2×(−405.9) ≈ −23 ± 5 kcal/mol

3 ZrO2 + 2 Ho2O3 ⟶ Ho4Zr3O12
Formation energies (kcal/mol): ZrO2 −263; Ho2O3 −451; Ho4Zr3O12 −1708.
ΔE = 1×(−1708) − 3×(−263) − 2×(−451) = −17 ± 7 kcal/mol

7 Li2O + 3 Fe2O3 ⟶ 2 Li7Fe3O8
Formation energies (kcal/mol): Li2O −143.6; Fe2O3 −198.4; Li7Fe3O8 −811.9.
ΔE = 2×(−811.9) − 7×(−143.6) − 3×(−198.4) ≈ −23 ± 14 kcal/mol

Ga2S3 + 2 MnS ⟶ Mn2Ga2S5
Formation energies (kcal/mol): Ga2S3 −100; MnS −52; Mn2Ga2S5 −207.
ΔE = 1×(−207) − 1×(−100) − 2×(−52) = −3 ± 5 kcal/mol

Cr2O3 + BeO ⟶ BeCr2O4
Formation energies (kcal/mol): Cr2O3 −271; BeO −146; BeCr2O4 −419.
ΔE = 1×(−419) − 1×(−271) − 1×(−146) = −2 ± 3 kcal/mol

* * *

Mixtures of solids and their lowest-energy products at 0 K

CaO + 2 P2O5 = CaP4O11   -83 ± 6 kcal/mol
2 Bi2O3 + 3 Mo = 4 Bi + 3 MoO2   -148 ± 6 kcal/mol
FeF3 + GaF3: no products of lower energy found

* * *

Isostructural CaLO2, L = Mn, Fe, Co and Ni, P2_1/m (No. 11) (±0.03 eV per atom)

| compound | a (Å) | b (Å) | c (Å) | β (°) | formation energy from the elements (eV per formula unit) |
| --- | --- | --- | --- | --- | --- |
| CaMnO2 | 7.933 | 3.276 | 7.970 | 109.7 | -10.60 |
| CaFeO2 | 7.758 | 3.316 | 7.844 | 111.2 | -9.23 |
| CaCoO2 | 7.729 | 3.232 | 7.794 | 109.8 | -8.83 |
| CaNiO2 | 7.641 | 3.199 | 7.722 | 109.4 | -8.80 |

* * *

CaO2 polymorphs (±1.9 kJ/mol)

1) Immm, 37.9 Å³ per formula unit, energy above the lowest 0.0 kJ/mol
   Ca: 8 O at 2.40 Å
   O: 1 O at 1.50 Å, 4 Ca at 2.40 Å

2) C2/m, 40.5 Å³ per formula unit, energy above the lowest 198.6 kJ/mol
   Ca: 8 O at 2.39–2.41 Å
   O: 4 Ca at 2.39–2.41 Å

3) I4/mmm, 35.7 Å³ per formula unit, energy above the lowest 20.8 kJ/mol
   Ca: 10 O at 2.43–2.61 Å
   O: 1 O at 1.51 Å, 5 Ca at 2.43–2.61 Å

* * *

Mixtures of solids and their lowest-energy products at 0 K

CaO + CrO3 = CaCrO4   -44 ± 2 kcal/mol
PtCl2 + FeCl2: no products of lower energy found
4 YBr3 + 4 Nd = 2 Y + Nd4Br9 + Y2Br3   -26 ± 9 kcal/mol
GdBr3 + PBr5: no products of lower energy found
PI3 + Tm = P + TmI3   -131 ± 2 kcal/mol
3 MnS + 2 Y = 3 Mn + Y2S3   -124 ± 6 kcal/mol

* * *

Isostructural CaA2O4, A = Fe, Co, Ni and Cu, C2/m (No. 12) (±0.03 eV per atom)

CaFe2O4: a 13.849 Å; b 2.966 Å; c 9.166 Å; β 120.7 °; volume per formula unit 80.9 Å³; A–O distance 1.87 Å; formation energy from the elements -14.67 eV per formula unit. CaCo2O4: a 13.839 Å; b 2.874 Å; c 8.709 Å; β 119.1 °; volume per formula unit 75.7 Å³; A–O distance 1.85 Å; formation energy from the elements -12.09 eV per formula unit. CaNi2O4: a 13.793 Å; b 2.893 Å; c 8.655 Å; β 118.2 °; volume per formula unit 76.1 Å³; A–O distance 1.86 Å; formation energy from the elements -10.97 eV per formula unit. CaCu2O4: a 13.746 Å; b 2.897 Å; c 8.842 Å; β 118.0 °; volume per formula unit 77.7 Å³; A–O distance 1.87 Å; formation energy from the elements -8.20 eV per formula unit.

* * *

Mixtures of solids and their lowest-energy products at 0 K

CaO + Li: no products of lower energy found
DyN + Li3N: no products of lower energy found
3 US3 + 4 In -> 4 InS + U3S5   -359 ± 130 kJ/mol
9 SiI4 + 12 Tl -> Si + 8 SiI3 + 12 TlI   -897 ± 80 kJ/mol